## Crystal structures (calculated, ±0.05 eV per atom)

CuMoO4
Space group P1 (No. 1), 6 atoms in the conventional cell
Cell: a = 3.807 Å, b = 3.944 Å, c = 5.523 Å, α = 109.11 °, β = 108.76 °, γ = 90.08 °
Cu ×1 at 0.4615 0.5107 0.9627; neighbours 5 O at 1.94–2.16 Å
Mo ×1 at 0.7846 0.1810 0.4941; neighbours 6 O at 1.73–2.22 Å
O ×1 at 0.9215 0.4580 0.8825; neighbours 2 Cu at 1.94–1.95 Å, 1 Mo at 1.95 Å
O ×1 at 0.2731 0.2657 0.5358; neighbours 2 Mo at 1.82–2.05 Å, 1 Cu at 2.10 Å
O ×1 at 0.5518 0.0928 0.1348; neighbours 1 Mo at 1.81 Å, 2 Cu at 2.13–2.16 Å
O ×1 at 0.7575 0.7417 0.4900; neighbours 2 Mo at 1.73–2.22 Å
Volume 73.7 Å³ per formula unit, formation energy -8.83 eV per formula unit

YbPrSe3
Space group Cmcm (No. 63), 20 atoms in the conventional cell
Cell: a = 4.009 Å, b = 13.031 Å, c = 9.835 Å
Yb ×4 at 0.0000 0.5000 0.5000; neighbours 6 Se at 2.71–2.82 Å
Pr ×4 at 0.0000 0.2483 0.2500; neighbours 8 Se at 2.90–3.36 Å
Se ×4 at 0.0000 0.4125 0.7500; neighbours 2 Yb at 2.71 Å, 2 Pr at 2.90 Å
Se ×8 at 0.5000 0.3557 0.0625; neighbours 2 Yb at 2.82 Å, 3 Pr at 3.06–3.36 Å
Volume 128.4 Å³ per formula unit, formation energy -10.27 eV per formula unit

NaGaGeO4
Space group P2_1/c (No. 14), 84 atoms in the conventional cell
Cell: a = 8.847 Å, b = 8.232 Å, c = 17.883 Å, β = 119.50 °
Na ×4 at 0.6445 0.4643 0.9098; neighbours 6 O at 2.33–2.83 Å
Na ×4 at 0.9978 0.9569 0.7547; neighbours 5 O at 2.34–3.05 Å
Na ×4 at 0.7114 0.0251 0.9336; neighbours 6 O at 2.29–2.92 Å
Ga ×4 at 0.6514 0.6639 0.5927; neighbours 4 O at 1.83 Å
Ga ×4 at 0.9765 0.1684 0.5767; neighbours 4 O at 1.83 Å
Ga ×4 at 0.6843 0.1705 0.7626; neighbours 4 O at 1.83 Å
Ge ×4 at 0.0304 0.2799 0.9204; neighbours 4 O at 1.74 Å
Ge ×4 at 0.6504 0.2728 0.5900; neighbours 4 O at 1.75 Å
Ge ×4 at 0.6889 0.7797 0.7680; neighbours 4 O at 1.74 Å
O ×4 at 0.8885 0.2836 0.8097; neighbours 1 Ge at 1.75 Å, 1 Ga at 1.83 Å, 1 Na at 2.35 Å
O ×4 at 0.9148 0.2323 0.9734; neighbours 1 Ge at 1.75 Å, 1 Ga at 1.84 Å, 2 Na at 2.32–2.83 Å
O ×4 at 0.5959 0.1360 0.6475; neighbours 1 Ge at 1.75 Å, 1 Ga at 1.83 Å, 1 Na at 2.33 Å
O ×4 at 0.5505 0.2707 0.9803; neighbours 1 Ge at 1.75 Å, 1 Ga at 1.84 Å, 2 Na at 2.42–2.83 Å
O ×4 at 0.1976 0.1400 0.9487; neighbours 1 Ge at 1.74 Å, 1 Ga at 1.83 Å, 1 Na at 2.29 Å
O ×4 at 0.5354 0.2594 0.7943; neighbours 1 Ge at 1.74 Å, 1 Ga at 1.83 Å, 2 Na at 2.46–2.92 Å
O ×4 at 0.7733 0.7584 0.6984; neighbours 1 Ge at 1.75 Å, 1 Ga at 1.83 Å, 2 Na at 2.38–3.05 Å
O ×4 at 0.2120 0.1449 0.6458; neighbours 1 Ge at 1.74 Å, 1 Ga at 1.84 Å, 1 Na at 2.46 Å
O ×4 at 0.5817 0.4615 0.6065; neighbours 1 Ge at 1.75 Å, 1 Ga at 1.83 Å, 1 Na at 2.38 Å
O ×4 at 0.7484 0.9713 0.8154; neighbours 1 Ge at 1.74 Å, 1 Ga at 1.84 Å, 2 Na at 2.34–2.90 Å
O ×4 at 0.8752 0.2737 0.6310; neighbours 1 Ge at 1.75 Å, 1 Ga at 1.83 Å, 1 Na at 2.34 Å
O ×4 at 0.8714 0.9692 0.5471; neighbours 1 Ge at 1.74 Å, 1 Ga at 1.83 Å, 1 Na at 2.35 Å
Volume 94.5 Å³ per formula unit, formation energy -15.14 eV per formula unit

Nd5Ge3
Space group P-1 (No. 2), 16 atoms in the conventional cell
Cell: a = 6.186 Å, b = 8.875 Å, c = 9.060 Å, α = 64.06 °, β = 74.64 °, γ = 89.61 °
Nd ×2 at 0.3250 0.9918 0.7041; neighbours 5 Ge at 2.98–3.33 Å, 12 Nd at 3.58–4.88 Å
Nd ×2 at 0.8576 0.2203 0.7821; neighbours 4 Ge at 2.99–3.38 Å, 11 Nd at 3.43–4.91 Å
Nd ×2 at 0.7461 0.7563 0.9981; neighbours 5 Ge at 2.93–3.59 Å, 10 Nd at 3.46–4.14 Å
Nd ×2 at 0.1438 0.6535 0.6335; neighbours 11 Nd at 3.12–4.96 Å, 6 Ge at 3.12–3.37 Å
Nd ×2 at 0.3814 0.3895 0.2824; neighbours 5 Ge at 3.01–3.11 Å, 10 Nd at 3.12–4.67 Å
Ge ×2 at 0.1679 0.0328 0.3725; neighbours 1 Ge at 2.51 Å, 8 Nd at 2.94–3.37 Å
Ge ×2 at 0.5813 0.6493 0.3683; neighbours 1 Ge at 2.64 Å, 8 Nd at 2.93–3.38 Å
Ge ×2 at 0.7878 0.3841 0.0153; neighbours 9 Nd at 2.99–3.59 Å
Volume 213.9 Å³ per formula unit, formation energy -5.72 eV per formula unit

HPF4
Space group P2_1/c (No. 14), 24 atoms in the conventional cell
Cell: a = 4.515 Å, b = 7.884 Å, c = 9.440 Å, β = 117.56 °
P ×4 at 0.6859 0.2848 0.6753; neighbours 1 H at 1.37 Å, 4 F at 1.53–1.61 Å
H ×4 at 0.8388 0.3881 0.6114; neighbours 1 P at 1.37 Å
F ×4 at 0.9957 0.3439 0.2340; neighbours 1 P at 1.60 Å
F ×4 at 0.3810 0.0833 0.1175; neighbours 1 P at 1.61 Å
F ×4 at 0.7398 0.1993 0.3478; neighbours 1 P at 1.54 Å
F ×4 at 0.4453 0.3567 0.0783; neighbours 1 P at 1.53 Å
Volume 74.5 Å³ per formula unit, formation energy -13.58 eV per formula unit

NaLaSn2O6
Space group Fm-3m (No. 225), 40 atoms in the conventional cell
Cell: a = 8.003 Å
Na ×4 at 0.5000 0.0000 0.0000; neighbours 12 O at 2.83 Å
La ×4 at 0.5000 0.5000 0.0000; neighbours 12 O at 2.83 Å
Sn ×8 at 0.2500 0.2500 0.2500; neighbours 6 O at 2.00 Å
O ×24 at 0.2500 0.2500 0.5000; neighbours 2 Sn at 2.00 Å, 2 Na at 2.83 Å, 2 La at 2.83 Å
Volume 128.2 Å³ per formula unit, formation energy -23.54 eV per formula unit

InTaSe2
Space group P-6m2 (No. 187), 4 atoms in the conventional cell
Cell: a = 3.396 Å, c = 9.265 Å
Ta ×1 at 0.6667 0.3333 0.0000; neighbours 6 Se at 2.57 Å
In ×1 at 0.3333 0.6667 0.5000; neighbours 2 Se at 2.96 Å
Se ×2 at 0.3333 0.6667 0.1801; neighbours 3 Ta at 2.57 Å, 1 In at 2.96 Å
Volume 92.5 Å³ per formula unit, formation energy -3.02 eV per formula unit

BeCrO4
Space group P2_1/c (No. 14), 24 atoms in the conventional cell
Cell: a = 4.823 Å, b = 8.279 Å, c = 8.496 Å, β = 117.49 °
Be ×4 at 0.5870 0.8915 0.2449; neighbours 4 O at 1.61–1.63 Å
Cr ×4 at 0.1962 0.6937 0.3468; neighbours 4 O at 1.64 Å
O ×4 at 0.6930 0.3919 0.4592; neighbours 1 Be at 1.63 Å, 1 Cr at 1.64 Å
O ×4 at 0.4188 0.8513 0.3685; neighbours 1 Be at 1.63 Å, 1 Cr at 1.64 Å
O ×4 at 0.7663 0.0634 0.2896; neighbours 1 Be at 1.62 Å, 1 Cr at 1.65 Å
O ×4 at 0.8274 0.7490 0.2639; neighbours 1 Be at 1.61 Å, 1 Cr at 1.65 Å
Volume 75.2 Å³ per formula unit, formation energy -12.11 eV per formula unit

---

## Crystal structures (±5 kJ/mol per atom)

LiC2N3
Space group P2/c (No. 13), 24 atoms in the conventional cell
Cell: a = 5.303 Å, b = 5.235 Å, c = 11.337 Å, β = 101.32 °
Li ×2 at 0.0000 0.5000 0.5000
Li ×2 at 0.0000 0.4201 0.7500
C ×4 at 0.5410 0.2982 0.1089
C ×4 at 0.2386 0.0023 0.6161
N ×4 at 0.2512 0.6172 0.8752
N ×4 at 0.3010 0.2265 0.0860
N ×4 at 0.1604 0.2015 0.6381
Volume 77.1 Å³ per formula unit, formation energy -29 kJ/mol

TiH9S2O12
Space group Pnma (No. 62), 96 atoms in the conventional cell
Cell: a = 9.811 Å, b = 18.175 Å, c = 5.434 Å
Ti ×4 at 0.0000 0.0000 0.5000
H ×8 at 0.0734 0.8960 0.8277
H ×8 at 0.9137 0.8987 0.8452
H ×8 at 0.8532 0.7929 0.5569
H ×8 at 0.2037 0.7951 0.5111
H ×4 at 0.0529 0.7500 0.5705
S ×8 at 0.7370 0.9094 0.2890
O ×8 at 0.7297 0.8656 0.5123
O ×8 at 0.7858 0.8669 0.0778
O ×8 at 0.9909 0.9096 0.7380
O ×8 at 0.8248 0.9749 0.3211
O ×8 at 0.5968 0.9370 0.2395
O ×4 at 0.9090 0.7500 0.5925
O ×4 at 0.1596 0.7500 0.5783
Volume 242.2 Å³ per formula unit, formation energy -3469 kJ/mol